## Relaxed crystal structures (computed, machine-learned potential, ±5 kJ/mol per atom)

### Tm2Ni2Ga
Space group Immm (No. 71), 10 atoms in the conventional cell
Cell: a = 4.134 Å, b = 5.275 Å, c = 8.122 Å
Tm ×4 at 0.5000 0.5000 0.7985; neighbours 6 Ni at 2.80–2.91 Å, 4 Ga at 3.10–3.19 Å, 7 Tm at 3.27–4.13 Å
Ga ×2 at 0.5000 0.0000 0.0000; neighbours 4 Ni at 2.50 Å, 8 Tm at 3.10–3.19 Å
Ni ×4 at 0.0000 0.7331 0.0000; neighbours 2 Ni at 2.46–2.82 Å, 2 Ga at 2.50 Å, 6 Tm at 2.80–2.91 Å
Volume 88.6 Å³ per formula unit, formation energy −297 kJ/mol

### Li2Cu4Si4O13
Space group P-1 (No. 2), 46 atoms in the conventional cell
Cell: a = 7.113 Å, b = 7.605 Å, c = 9.753 Å, α = 68.72 °, β = 87.06 °, γ = 84.38 °
Li ×2 at 0.8143 0.4923 0.8772; neighbours 5 O at 1.90–2.45 Å
Li ×2 at 0.2795 0.9234 0.5533; neighbours 5 O at 1.75–2.35 Å
Cu ×2 at 0.0916 0.1718 0.9893; neighbours 4 O at 1.92–1.99 Å
Cu ×2 at 0.5522 0.2008 0.9876; neighbours 5 O at 1.94–2.37 Å
Cu ×2 at 0.5721 0.5293 0.6267; neighbours 4 O at 1.91–2.03 Å
Cu ×2 at 0.0656 0.5439 0.6217; neighbours 5 O at 1.90–2.34 Å
Si ×2 at 0.2788 0.5625 0.8299; neighbours 4 O at 1.61–1.68 Å
Si ×2 at 0.7239 0.8386 0.7198; neighbours 4 O at 1.59–1.64 Å
Si ×2 at 0.4006 0.1274 0.7026; neighbours 4 O at 1.61–1.65 Å
Si ×2 at 0.9738 0.1393 0.6947; neighbours 4 O at 1.61–1.63 Å
O ×2 at 0.9321 0.0896 0.8686; neighbours 1 Si at 1.62 Å, 2 Cu at 1.97–1.99 Å
O ×2 at 0.2583 0.6832 0.9366; neighbours 1 Si at 1.61 Å, 1 Li at 1.90 Å, 1 Cu at 1.99 Å
O ×2 at 0.4887 0.4462 0.8376; neighbours 1 Si at 1.65 Å, 2 Cu at 1.94–2.00 Å, 1 Li at 2.45 Å
O ×2 at 0.0981 0.4290 0.8456; neighbours 1 Si at 1.68 Å, 2 Cu at 1.95–2.05 Å, 1 Li at 2.06 Å
O ×2 at 0.7399 0.7598 0.8945; neighbours 1 Si at 1.59 Å, 2 Cu at 1.92–2.37 Å, 1 Li at 2.12 Å
O ×2 at 0.4178 0.0734 0.8773; neighbours 1 Si at 1.61 Å, 2 Cu at 2.01 Å
O ×2 at 0.9149 0.3571 0.5968; neighbours 1 Si at 1.61 Å, 2 Cu at 1.95–1.99 Å
O ×2 at 0.4469 0.3353 0.5943; neighbours 1 Si at 1.61 Å, 2 Cu at 1.92–2.03 Å
O ×2 at 0.2526 0.6846 0.6553; neighbours 1 Si at 1.63 Å, 1 Li at 1.75 Å, 1 Cu at 1.90 Å
O ×2 at 0.7622 0.6683 0.6610; neighbours 1 Si at 1.59 Å, 2 Cu at 1.91–2.34 Å, 1 Li at 2.08 Å
O ×2 at 0.1941 0.0892 0.6619; neighbours 2 Si at 1.62 Å, 1 Li at 1.96 Å
O ×2 at 0.5238 0.9614 0.6556; neighbours 2 Si at 1.64 Å, 2 Li at 2.14–2.35 Å
O ×2 at 0.8693 0.9998 0.6360; neighbours 2 Si at 1.63 Å, 1 Li at 2.04 Å
Volume 244.6 Å³ per formula unit, formation energy −4982 kJ/mol

### CaTe2O7
Space group P2_1 (No. 4), 20 atoms in the conventional cell
Cell: a = 7.178 Å, b = 7.318 Å, c = 7.469 Å, β = 109.94 °
Ca ×2 at 0.3637 0.8928 0.4762; neighbours 7 O at 2.28–2.63 Å
Te ×2 at 0.8584 0.8924 0.5780; neighbours 4 O at 1.79–1.89 Å
Te ×2 at 0.7186 0.3054 0.0741; neighbours 4 O at 1.78–1.97 Å
O ×2 at 0.2069 0.5771 0.8540; neighbours 1 Te at 1.78 Å
O ×2 at 0.3051 0.2048 0.4296; neighbours 1 Te at 1.79 Å, 2 Ca at 2.33–2.63 Å
O ×2 at 0.3581 0.8710 0.1703; neighbours 1 Te at 1.78 Å, 1 Ca at 2.28 Å
O ×2 at 0.3188 0.5750 0.4705; neighbours 1 Te at 1.79 Å, 2 Ca at 2.35–2.55 Å
O ×2 at 0.4196 0.9228 0.8007; neighbours 1 Te at 1.80 Å, 1 Ca at 2.33 Å
O ×2 at 0.0259 0.9338 0.8316; neighbours 2 Te at 1.89–1.97 Å
O ×2 at 0.0275 0.8500 0.4540; neighbours 1 Te at 1.79 Å, 1 Ca at 2.38 Å
Volume 184.4 Å³ per formula unit, formation energy −1297 kJ/mol

### SiO2
Space group Pm (No. 6), 72 atoms in the conventional cell
Cell: a = 13.509 Å, b = 8.285 Å, c = 13.617 Å, β = 119.43 °
Si ×2 at 0.6708 0.1876 0.1266; neighbours 4 O at 1.60 Å
Si ×2 at 0.4505 0.1862 0.3259; neighbours 4 O at 1.60 Å
Si ×2 at 0.8828 0.1875 0.5547; neighbours 4 O at 1.60 Å
Si ×2 at 0.3317 0.6866 0.4510; neighbours 4 O at 1.60 Å
Si ×2 at 0.5467 0.6880 0.8777; neighbours 4 O at 1.60 Å
Si ×2 at 0.1249 0.6880 0.6681; neighbours 4 O at 1.60 Å
Si ×2 at 0.3322 0.8107 0.8811; neighbours 4 O at 1.60 Å
Si ×2 at 0.5393 0.8128 0.6611; neighbours 4 O at 1.60–1.61 Å
Si ×2 at 0.1217 0.8140 0.4490; neighbours 4 O at 1.60 Å
Si ×2 at 0.6667 0.3120 0.5449; neighbours 4 O at 1.60 Å
Si ×2 at 0.4525 0.3129 0.1188; neighbours 4 O at 1.60 Å
Si ×2 at 0.8777 0.3121 0.3414; neighbours 4 O at 1.60 Å
O ×2 at 0.5676 0.2118 0.7887; neighbours 2 Si at 1.60 Å
O ×2 at 0.2010 0.2954 0.4184; neighbours 2 Si at 1.60 Å
O ×2 at 0.2036 0.2274 0.7876; neighbours 2 Si at 1.60 Å
O ×2 at 0.4200 0.7063 0.2166; neighbours 2 Si at 1.60 Å
O ×2 at 0.7790 0.7089 0.2136; neighbours 2 Si at 1.60 Å
O ×2 at 0.7855 0.7797 0.5871; neighbours 2 Si at 1.60 Å
O ×2 at 0.9906 0.2209 0.3597; neighbours 2 Si at 1.61 Å
O ×2 at 0.3504 0.2445 0.0023; neighbours 2 Si at 1.61 Å
O ×2 at 0.6263 0.2903 0.6373; neighbours 2 Si at 1.61 Å
O ×2 at 0.9937 0.7078 0.6352; neighbours 2 Si at 1.61 Å
O ×2 at 0.6348 0.7527 0.0014; neighbours 2 Si at 1.60 Å
O ×2 at 0.3560 0.7857 0.3636; neighbours 2 Si at 1.61 Å
O ×2 at 0.5671 0.2133 0.1517; neighbours 2 Si at 1.61 Å
O ×2 at 0.5738 0.2356 0.4267; neighbours 2 Si at 1.61 Å
O ×2 at 0.8362 0.2371 0.4245; neighbours 2 Si at 1.61 Å
O ×2 at 0.4108 0.7543 0.5772; neighbours 2 Si at 1.61 Å
O ×2 at 0.4181 0.7126 0.8528; neighbours 2 Si at 1.61 Å
O ×2 at 0.1466 0.7741 0.5746; neighbours 2 Si at 1.61 Å
O ×1 at 0.7044 0.0000 0.1410; neighbours 2 Si at 1.60 Å
O ×1 at 0.4511 0.0000 0.2945; neighbours 2 Si at 1.60 Å
O ×1 at 0.9174 0.0000 0.5718; neighbours 2 Si at 1.61 Å
O ×1 at 0.3615 0.5000 0.4458; neighbours 2 Si at 1.61 Å
O ×1 at 0.5676 0.5000 0.8666; neighbours 2 Si at 1.60 Å
O ×1 at 0.1559 0.5000 0.6751; neighbours 2 Si at 1.60 Å
O ×1 at 0.3589 0.0000 0.8833; neighbours 2 Si at 1.61 Å
O ×1 at 0.5519 0.0000 0.6384; neighbours 2 Si at 1.61 Å
O ×1 at 0.1507 0.0000 0.4423; neighbours 2 Si at 1.60 Å
O ×1 at 0.6826 0.5000 0.5284; neighbours 2 Si at 1.60 Å
O ×1 at 0.4741 0.5000 0.1038; neighbours 2 Si at 1.61 Å
O ×1 at 0.9067 0.5000 0.3702; neighbours 2 Si at 1.61 Å
Volume 55.3 Å³ per formula unit, formation energy −914 kJ/mol

### NaMn16O32
Space group P4/m (No. 83), 49 atoms in the conventional cell
Cell: a = 9.713 Å, c = 5.710 Å
Na ×1 at 0.5000 0.5000 0.0000; neighbours 4 O at 2.45 Å
Mn ×8 at 0.3487 0.1669 0.2506; neighbours 6 O at 1.87–1.93 Å
Mn ×4 at 0.8480 0.6679 0.5000; neighbours 6 O at 1.88–1.91 Å
Mn ×4 at 0.8491 0.6679 0.0000; neighbours 6 O at 1.88–1.93 Å
O ×4 at 0.6626 0.9575 0.5000; neighbours 3 Mn at 1.87–1.89 Å
O ×4 at 0.6628 0.9574 0.0000; neighbours 3 Mn at 1.88 Å
O ×8 at 0.1650 0.4572 0.7502; neighbours 3 Mn at 1.88 Å
O ×8 at 0.8440 0.7972 0.2498; neighbours 3 Mn at 1.90 Å
O ×4 at 0.3456 0.2976 0.5000; neighbours 3 Mn at 1.91 Å
O ×4 at 0.3466 0.2995 0.0000; neighbours 3 Mn at 1.93 Å, 1 Na at 2.45 Å
Volume 538.7 Å³ per formula unit, formation energy −8755 kJ/mol

### LiP
Space group P2_1/c (No. 14), 16 atoms in the conventional cell
Cell: a = 5.552 Å, b = 4.912 Å, c = 10.140 Å, β = 118.13 °
Li ×4 at 0.2831 0.3872 0.1708; neighbours 6 P at 2.55–2.77 Å, 2 Li at 2.96–3.00 Å
Li ×4 at 0.2763 0.6570 0.4714; neighbours 6 P at 2.56–2.74 Å, 3 Li at 2.74–3.00 Å
P ×4 at 0.1849 0.8940 0.2071; neighbours 2 P at 2.21–2.22 Å, 6 Li at 2.55–2.74 Å
P ×4 at 0.1975 0.1553 0.3895; neighbours 2 P at 2.21–2.22 Å, 6 Li at 2.56–2.77 Å
Volume 30.5 Å³ per formula unit, formation energy −115 kJ/mol

---

## Relaxed crystal structures (±0.05 eV per atom)

### Na5Ga3SnP6O24
Space group P1 (No. 1), 117 atoms in the conventional cell
Cell: a = 8.608 Å, b = 8.611 Å, c = 21.464 Å, α = 90.03 °, β = 90.14 °, γ = 119.94 °
Na: neighbours 6 to 8 O at 2.27–3.01 Å
Ga: neighbours 6 O at 1.86–2.09 Å
Sn: neighbours 6 O at 1.95–2.08 Å
P: neighbours 4 O at 1.51–1.58 Å
O: neighbours 1 P at 1.51–1.58 Å, 0 to 1 Ga at 1.86–2.09 Å, 0 to 3 Na at 2.27–3.01 Å, 0 to 1 Sn at 1.95–2.08 Å
Volume 459.5 Å³ per formula unit, formation energy -96.48 eV per formula unit

### Cr3TaS8
Space group R-3m (No. 166), 36 atoms in the conventional cell
Cell: a = 6.814 Å, c = 16.221 Å
Ta ×3; neighbours 6 S at 2.43 Å
Cr ×9; neighbours 6 S at 2.36–2.38 Å
S ×18; neighbours 2 Cr at 2.38 Å, 1 Ta at 2.43 Å
S ×6; neighbours 3 Cr at 2.36 Å
Volume 217.4 Å³ per formula unit, formation energy -9.34 eV per formula unit

### Na3Ni
Space group Fm-3m (No. 225), 16 atoms in the conventional cell
Cell: a = 7.268 Å
Na ×4; neighbours 8 Na at 3.15 Å
Na ×8; neighbours 10 Na at 3.15–3.63 Å, 4 Ni at 3.15 Å
Ni ×4; neighbours 8 Na at 3.15 Å
Volume 96.0 Å³ per formula unit, formation energy 1.70 eV per formula unit

### Cs2InAuF6
Space group Fm-3m (No. 225), 40 atoms in the conventional cell
Cell: a = 9.063 Å
Cs ×8; neighbours 12 F at 3.21 Å
In ×4; neighbours 6 F at 2.06 Å
Au ×4
F ×24; neighbours 1 In at 2.06 Å, 4 Cs at 3.21 Å
Volume 186.1 Å³ per formula unit, formation energy -23.85 eV per formula unit

### DyVO4
Space group I4_1/amd (No. 141), 24 atoms in the conventional cell
Cell: a = 7.127 Å, c = 6.280 Å
Dy ×4; neighbours 8 O at 2.30–2.43 Å
V ×4; neighbours 4 O at 1.71 Å
O ×16; neighbours 1 V at 1.71 Å, 2 Dy at 2.30–2.43 Å
Volume 79.7 Å³ per formula unit, formation energy -19.19 eV per formula unit

### MgCoP2O7
Space group P-1 (No. 2), 22 atoms in the conventional cell
Cell: a = 6.173 Å, b = 6.475 Å, c = 6.845 Å, α = 79.53 °, β = 64.97 °, γ = 80.20 °
Mg ×2; neighbours 5 O at 1.99–2.12 Å
Co ×2; neighbours 5 O at 1.96–2.14 Å
P ×2; neighbours 4 O at 1.51–1.57 Å
P ×2; neighbours 4 O at 1.50–1.62 Å
O ×2; neighbours 2 P at 1.57–1.62 Å
O ×2; neighbours 1 P at 1.53 Å, 1 Mg at 2.11 Å, 1 Co at 2.14 Å
O ×2; neighbours 1 P at 1.50 Å, 1 Mg at 1.99 Å
O ×2; neighbours 1 P at 1.54 Å, 1 Co at 2.04 Å, 1 Mg at 2.12 Å
O ×2; neighbours 1 P at 1.51 Å, 2 Mg at 2.03–2.07 Å
O ×2; neighbours 1 P at 1.52 Å, 2 Co at 2.02–2.14 Å
O ×2; neighbours 1 P at 1.50 Å, 1 Co at 1.96 Å
Volume 121.2 Å³ per formula unit, formation energy -27.58 eV per formula unit

### Li3Cu3P2O8
Space group P1 (No. 1), 16 atoms in the conventional cell
Cell: a = 5.031 Å, b = 5.318 Å, c = 6.197 Å, α = 89.03 °, β = 89.47 °, γ = 89.43 °
Li ×1; neighbours 4 O at 1.97–2.05 Å
Li ×1; neighbours 4 O at 1.91–1.96 Å
Li ×1; neighbours 4 O at 1.92–1.97 Å
Cu ×1; neighbours 4 O at 2.06–2.16 Å
Cu ×1; neighbours 4 O at 1.99–2.29 Å
Cu ×1; neighbours 4 O at 2.04–2.21 Å
P ×1; neighbours 4 O at 1.53 Å
P ×1; neighbours 4 O at 1.53–1.55 Å
O ×1; neighbours 1 P at 1.53 Å, 2 Li at 1.95–2.00 Å, 1 Cu at 2.21 Å
O ×1; neighbours 1 P at 1.53 Å, 2 Li at 1.95–1.97 Å, 1 Cu at 2.16 Å
O ×1; neighbours 1 P at 1.55 Å, 1 Li at 1.96 Å, 2 Cu at 1.99–2.14 Å
O ×1; neighbours 1 P at 1.55 Å, 2 Li at 1.96–2.05 Å, 1 Cu at 2.06 Å
O ×1; neighbours 1 P at 1.53 Å, 1 Li at 1.91 Å, 2 Cu at 2.06–2.29 Å
O ×1; neighbours 1 P at 1.54 Å, 1 Li at 1.92 Å, 2 Cu at 2.06–2.21 Å
O ×1; neighbours 1 P at 1.55 Å, 2 Li at 1.97–2.05 Å, 1 Cu at 2.04 Å
O ×1; neighbours 1 P at 1.55 Å, 1 Li at 1.95 Å, 2 Cu at 1.99–2.09 Å
Volume 165.8 Å³ per formula unit, formation energy -32.80 eV per formula unit

### CaV2O4
Space group Imma (No. 74), 28 atoms in the conventional cell
Cell: a = 6.143 Å, b = 6.162 Å, c = 8.724 Å
Ca ×4; neighbours 6 O at 2.24–2.27 Å
V ×4; neighbours 4 O at 1.89–1.97 Å
V ×4; neighbours 6 O at 1.99–2.11 Å
O ×8; neighbours 2 V at 1.89–1.99 Å, 2 Ca at 2.24 Å
O ×8; neighbours 3 V at 1.97–2.11 Å, 1 Ca at 2.27 Å
Volume 82.6 Å³ per formula unit, formation energy -18.42 eV per formula unit